## Crystal structures (calculated, machine-learned potential, ±0.03 eV/atom)

### Li4TiS4
Space group I-42m (No. 121), 18 atoms in the conventional cell
Cell: a = 5.822 Å, c = 10.624 Å
Li ×4 at 0.0000 0.5000 0.5000; neighbours 4 S at 2.44 Å
Li ×4 at 0.0000 0.0000 0.7167; neighbours 4 S at 2.50 Å
Ti ×2 at 0.0000 0.0000 0.0000; neighbours 4 S at 2.24 Å
S ×8 at 0.2774 0.7226 0.6220; neighbours 1 Ti at 2.24 Å, 4 Li at 2.44–2.51 Å
Volume 180.0 Å³ per formula unit, formation energy -1.469 eV/atom

### LiMnSi3O8
Space group P-1 (No. 2), 26 atoms in the conventional cell
Cell: a = 6.717 Å, b = 7.044 Å, c = 7.489 Å, α = 63.52 °, β = 65.06 °, γ = 76.88 °
Li ×2 at 0.8576 0.6115 0.2266; neighbours 5 O at 1.96–2.35 Å
Mn ×2 at 0.1355 0.9473 0.8001; neighbours 5 O at 1.87–2.22 Å
Si ×2 at 0.7474 0.7418 0.8285; neighbours 4 O at 1.60–1.63 Å
Si ×2 at 0.5911 0.1778 0.5541; neighbours 4 O at 1.60–1.66 Å
Si ×2 at 0.7214 0.3372 0.7883; neighbours 4 O at 1.60–1.63 Å
O ×2 at 0.9308 0.7403 0.9121; neighbours 1 Si at 1.60 Å, 1 Mn at 1.89 Å, 1 Li at 1.98 Å
O ×2 at 0.6932 0.3575 0.5743; neighbours 2 Si at 1.63–1.66 Å, 1 Li at 2.35 Å
O ×2 at 0.5141 0.7049 0.0225; neighbours 2 Si at 1.60 Å
O ×2 at 0.3345 0.1587 0.6989; neighbours 1 Si at 1.60 Å, 1 Mn at 1.90 Å, 1 Li at 1.96 Å
O ×2 at 0.8993 0.1559 0.8615; neighbours 1 Si at 1.61 Å, 2 Mn at 1.95–2.22 Å, 1 Li at 2.27 Å
O ×2 at 0.7423 0.9627 0.6294; neighbours 2 Si at 1.61–1.63 Å
O ×2 at 0.8154 0.5552 0.7381; neighbours 2 Si at 1.62 Å, 1 Li at 2.31 Å
O ×2 at 0.6465 0.2343 0.3063; neighbours 1 Si at 1.60 Å, 1 Mn at 1.87 Å
Volume 143.6 Å³ per formula unit, formation energy -2.850 eV/atom

### Na4SnGe2S6
Space group C2 (No. 5), 26 atoms in the conventional cell
Cell: a = 6.827 Å, b = 11.817 Å, c = 7.617 Å, β = 106.07 °
Na ×2 at 0.0000 0.5086 0.0000; neighbours 6 S at 2.84–2.98 Å
Na ×2 at 0.0000 0.6705 0.5000; neighbours 6 S at 2.93–3.21 Å
Na ×2 at 0.0000 0.3290 0.5000; neighbours 6 S at 2.92–3.09 Å
Na ×2 at 0.0000 0.1778 0.0000; neighbours 6 S at 2.87–2.94 Å
Sn ×2 at 0.0000 0.8299 0.0000; neighbours 6 S at 2.72–3.05 Å
Ge ×4 at 0.4385 0.4992 0.3379; neighbours 3 S at 2.20–2.24 Å, 1 Ge at 2.38 Å
S ×4 at 0.2493 0.3462 0.2457; neighbours 1 Ge at 2.22 Å, 1 Sn at 2.87 Å, 4 Na at 2.88–3.03 Å
S ×4 at 0.2621 0.6553 0.2551; neighbours 1 Ge at 2.20 Å, 4 Na at 2.84–2.94 Å, 1 Sn at 3.05 Å
S ×4 at 0.7122 0.4914 0.2305; neighbours 1 Ge at 2.24 Å, 1 Sn at 2.72 Å, 4 Na at 2.94–3.21 Å
Volume 295.2 Å³ per formula unit, formation energy -0.964 eV/atom

### KFe2P2O11
Space group P2_1/c (No. 14), 64 atoms in the conventional cell
Cell: a = 9.272 Å, b = 9.976 Å, c = 11.697 Å, β = 126.55 °
K ×4 at 0.1291 0.6997 0.5188; neighbours 8 O at 2.64–3.27 Å
Fe ×4 at 0.5136 0.0539 0.3898; neighbours 6 O at 1.74–2.22 Å
Fe ×4 at 0.8078 0.7628 0.6207; neighbours 5 O at 1.88–2.09 Å
P ×4 at 0.8506 0.0487 0.7074; neighbours 4 O at 1.51–1.56 Å
P ×4 at 0.6510 0.8182 0.2931; neighbours 4 O at 1.53 Å
O ×4 at 0.7601 0.0963 0.5544; neighbours 1 P at 1.53 Å, 1 Fe at 1.97 Å, 1 K at 2.64 Å
O ×4 at 0.0152 0.6500 0.6850; neighbours 1 P at 1.51 Å, 1 Fe at 1.95 Å, 1 K at 2.75 Å
O ×4 at 0.2882 0.9688 0.2593; neighbours 1 P at 1.56 Å, 1 Fe at 1.90 Å, 1 K at 2.82 Å
O ×4 at 0.9449 0.9131 0.7330; neighbours 1 P at 1.54 Å, 1 Fe at 1.90 Å, 1 K at 2.93 Å
O ×4 at 0.7710 0.7588 0.4435; neighbours 1 P at 1.53 Å, 1 Fe at 1.89 Å, 1 K at 2.94 Å
O ×4 at 0.5929 0.9602 0.2983; neighbours 1 P at 1.53 Å, 1 Fe at 1.87 Å
O ×4 at 0.5099 0.2260 0.3042; neighbours 1 P at 1.53 Å, 1 Fe at 1.98 Å, 1 K at 2.79 Å
O ×4 at 0.7649 0.6702 0.7381; neighbours 1 P at 1.53 Å, 1 Fe at 1.88 Å, 1 K at 3.27 Å
O ×4 at 0.5744 0.8774 0.5268; neighbours 3 Fe at 1.74–2.22 Å
O ×4 at 0.4744 0.6136 0.4261; neighbours 1 O at 1.20 Å
O ×4 at 0.3167 0.6336 0.3658; neighbours 1 O at 1.20 Å, 1 K at 3.22 Å
Volume 217.3 Å³ per formula unit, formation energy -1.866 eV/atom